## Relaxed crystal structure (calculated, ±0.03 eV/atom)

HoI3
Space group P6_3/mmc (No. 194), 8 atoms in the conventional cell
Cell: a = 10.437 Å, c = 3.970 Å
Ho ×2 at 0.3333 0.6667 0.7500; neighbours 6 I at 3.02 Å
I ×6 at 0.2072 0.4144 0.2500; neighbours 2 Ho at 3.02 Å
Volume 187.2 Å³ per formula unit, formation energy −1.505 eV/atom

## Relaxed crystal structure (±3 kJ/mol per atom)

### HoI3O9
Space group P1 (No. 1), 26 atoms in the conventional cell
Cell: a = 6.886 Å, b = 8.420 Å, c = 8.446 Å, α = 86.89 °, β = 79.61 °, γ = 82.79 °
Ho ×1 at 0.9322 0.2064 0.4785
Ho ×1 at 0.4735 0.8423 0.9969
I ×1 at 0.4191 0.1362 0.2439
I ×1 at 0.4084 0.1640 0.6860
I ×1 at 0.9593 0.8447 0.2075
I ×1 at 0.9869 0.8057 0.7185
I ×1 at 0.2937 0.5011 0.0121
I ×1 at 0.6358 0.5307 0.5694
O ×1 at 0.7820 0.4474 0.3847
O ×1 at 0.7620 0.3816 0.6923
O ×1 at 0.1897 0.2708 0.2528
O ×1 at 0.4079 0.4451 0.5755
O ×1 at 0.0344 0.5624 0.0281
O ×1 at 0.7513 0.7565 0.8270
O ×1 at 0.3654 0.6192 0.1610
O ×1 at 0.3987 0.6317 0.8476
O ×1 at 0.9693 0.7283 0.5291
O ×1 at 0.4799 0.1209 0.0258
O ×1 at 0.2338 0.1753 0.5500
O ×1 at 0.6199 0.1298 0.5298
O ×1 at 0.1178 0.8955 0.0215
O ×1 at 0.7226 0.8437 0.1480
O ×1 at 0.9020 0.0408 0.2910
O ×1 at 0.9262 0.0176 0.6874
O ×1 at 0.3313 0.9429 0.2780
O ×1 at 0.3970 0.9596 0.7577
Volume 238.8 Å³ per formula unit, formation energy -1251 kJ/mol